## Relaxed crystal structure (computed, machine-learned potential, ±0.03 eV/atom)

CdAuO2
Space group P-1 (No. 2), 8 atoms in the conventional cell
Cell: a = 4.024 Å, b = 5.443 Å, c = 5.949 Å, α = 65.01 °, β = 73.24 °, γ = 86.33 °
Cd ×2; neighbours 5 O at 2.19–2.38 Å
Au ×1; neighbours 4 O at 1.99 Å
Au ×1; neighbours 2 O at 2.01 Å
O ×2; neighbours 2 Au at 2.00 Å, 2 Cd at 2.23–2.38 Å
O ×2; neighbours 1 Au at 1.99 Å, 3 Cd at 2.19–2.30 Å
Volume 56.4 Å³ per formula unit, formation energy -0.681 eV/atom

* * *

## Relaxed crystal structure (±0.05 eV/atom)

Pd2AuCd
Space group Cm (No. 8), 8 atoms in the conventional cell
Cell: a = 9.390 Å, b = 2.943 Å, c = 4.735 Å, β = 102.48 °
Cd ×2 at 0.1272 0.0000 0.0119; neighbours 7 Pd at 2.77–2.81 Å, 3 Au at 2.86–2.89 Å, 2 Cd at 2.94 Å
Pd ×2 at 0.3760 0.5000 0.2435; neighbours 4 Au at 2.77–2.81 Å, 3 Cd at 2.78–2.81 Å, 5 Pd at 2.81–2.94 Å
Pd ×2 at 0.1241 0.5000 0.5073; neighbours 4 Cd at 2.77–2.80 Å, 3 Au at 2.78–2.80 Å, 5 Pd at 2.81–2.94 Å
Au ×2 at 0.3732 0.0000 0.7372; neighbours 7 Pd at 2.77–2.81 Å, 3 Cd at 2.86–2.89 Å, 2 Au at 2.94 Å
Volume 63.9 Å³ per formula unit, formation energy -0.303 eV/atom